# Crystal structures of Cs2SO4 (calculated, from a machine-learned potential, ±1.1 kcal/mol)

A) Pnma, 136.6 Å³ per formula unit, energy above the lowest 0.0 kcal/mol; a = 8.156 Å, b = 6.186 Å, c = 10.829 Å
   Cs (0.826, 0.750, 0.592): 11 O at 3.14–3.59 Å
   Cs (0.487, 0.250, 0.699): 9 O at 3.02–3.34 Å
   S (0.259, 0.750, 0.583): 4 O at 1.47 Å
   O (0.440, 0.750, 0.588): 1 S at 1.47 Å, 5 Cs at 3.15–3.59 Å
   O (0.203, 0.750, 0.453): 1 S at 1.48 Å, 5 Cs at 3.02–3.42 Å
   O (0.195, 0.945, 0.645): 1 S at 1.48 Å, 5 Cs at 3.04–3.30 Å

B) Pnma, 158.2 Å³ per formula unit, energy above the lowest 9.0 kcal/mol; a = 13.097 Å, b = 6.076 Å, c = 7.949 Å
   Cs (0.828, 0.250, 0.478): 8 O at 2.94–3.41 Å
   Cs (0.544, 0.250, 0.663): 8 O at 3.01–3.51 Å
   S (0.909, 0.750, 0.719): 4 O at 1.48 Å
   O (0.912, 0.750, 0.534): 1 S at 1.48 Å, 4 Cs at 3.01–3.41 Å
   O (0.356, 0.551, 0.718): 1 S at 1.48 Å, 4 Cs at 3.06–3.51 Å
   O (0.515, 0.750, 0.713): 1 S at 1.49 Å, 4 Cs at 2.94–3.09 Å


# Crystal structures of Cs2SbF5 (±7 meV/atom)

a) P2_1, 179.1 Å³ per formula unit, relative energy 41 meV/atom; a = 9.432 Å, b = 6.170 Å, c = 12.312 Å, β = 90.1 °
   Cs: 9 to 10 F at 2.87–3.84 Å
   Sb: 5 F at 1.95–2.16 Å
   F: 1 Sb at 1.95–2.16 Å, 3 to 5 Cs at 2.87–3.84 Å

b) Cmcm, 164.4 Å³ per formula unit, relative energy 0 meV/atom; a = 6.575 Å, b = 14.100 Å, c = 7.092 Å
   Cs: 9 to 12 F at 2.91–3.55 Å
   Sb: 5 F at 1.95–2.07 Å
   F: 1 Sb at 1.95–2.07 Å, 4 to 5 Cs at 2.91–3.55 Å